# Relaxed crystal structure (calculated, from a machine-learned potential, ±0.05 eV per atom)

### EuRh2As2
Space group I4/mmm (No. 139), 10 atoms in the conventional cell
Cell: a = 4.008 Å, c = 11.761 Å
Eu ×2 at 0.5000 0.5000 0.5000; neighbours 8 As at 3.23 Å, 8 Rh at 3.56 Å, 4 Eu at 4.01 Å
As ×4 at 0.5000 0.5000 0.1312; neighbours 4 Rh at 2.44 Å, 4 Eu at 3.23 Å
Rh ×4 at 0.0000 0.5000 0.2500; neighbours 4 As at 2.44 Å, 4 Rh at 2.83 Å, 4 Eu at 3.56 Å
Volume 94.4 Å³ per formula unit, formation energy -4.34 eV per formula unit


# Relaxed crystal structure (±0.7 kcal/mol per atom)

### EuAsS
Space group Pnma (No. 62), 12 atoms in the conventional cell
Cell: a = 17.066 Å, b = 3.826 Å, c = 3.898 Å
Eu ×4 at 0.6472 0.7500 0.7325; neighbours 5 S at 2.80–2.85 Å, 4 As at 3.10–3.20 Å
As ×4 at 0.9978 0.2500 0.7099; neighbours 2 As at 2.52 Å, 4 Eu at 3.10–3.20 Å
S ×4 at 0.8142 0.7500 0.7351; neighbours 5 Eu at 2.80–2.85 Å
Volume 63.6 Å³ per formula unit, formation energy -104 kcal/mol